Crystal structures (computed, machine-learned potential, ±0.05 eV/atom)

Zr3Sb
Space group I-4 (No. 82), 32 atoms in the conventional cell
Cell: a = 11.312 Å, c = 5.665 Å
Zr ×8 at 0.4194 0.3936 0.2142; neighbours 2 Sb at 2.90–3.04 Å, 12 Zr at 3.02–3.88 Å
Zr ×8 at 0.4749 0.8579 0.0261; neighbours 4 Sb at 2.92–2.95 Å, 11 Zr at 3.16–4.17 Å
Zr ×8 at 0.6843 0.7164 0.7613; neighbours 3 Sb at 2.88–3.06 Å, 11 Zr at 3.08–4.17 Å
Sb ×8 at 0.4643 0.7903 0.5285; neighbours 9 Zr at 2.88–3.06 Å
Volume 90.6 Å³ per formula unit, formation energy -0.615 eV/atom

LiPd2Tl
Space group I4/mmm (No. 139), 8 atoms in the conventional cell
Cell: a = 4.089 Å, c = 7.473 Å
Li ×2 at 0.0000 0.0000 0.5000; neighbours 8 Pd at 2.77 Å, 4 Tl at 2.89 Å
Tl ×2 at 0.0000 0.0000 0.0000; neighbours 8 Pd at 2.77 Å, 4 Li at 2.89 Å
Pd ×4 at 0.5000 0.0000 0.7500; neighbours 4 Tl at 2.77 Å, 4 Li at 2.77 Å, 4 Pd at 2.89 Å
Volume 62.5 Å³ per formula unit, formation energy -0.453 eV/atom

Li3ScF6
Space group Fm-3m (No. 225), 40 atoms in the conventional cell
Cell: a = 7.799 Å
Li ×8 at 0.2500 0.7500 0.7500
Li ×4 at 0.5000 0.5000 0.5000; neighbours 6 F at 1.92 Å
Sc ×4 at 0.5000 0.5000 0.0000; neighbours 6 F at 1.98 Å
F ×24 at 0.5000 0.0000 0.7533; neighbours 1 Li at 1.92 Å, 1 Sc at 1.98 Å
Volume 118.6 Å³ per formula unit, formation energy -3.364 eV/atom

Er3ScS6
Space group P2_1/m (No. 11), 20 atoms in the conventional cell
Cell: a = 10.806 Å, b = 3.832 Å, c = 10.963 Å, β = 109.40 °
Er ×2 at 0.4508 0.2500 0.3070; neighbours 8 S at 2.78–2.94 Å
Er ×2 at 0.8198 0.2500 0.5026; neighbours 7 S at 2.64–2.89 Å
Er ×2 at 0.3334 0.2500 0.9147; neighbours 6 S at 2.60–2.73 Å
Sc ×2 at 0.0641 0.2500 0.1648; neighbours 6 S at 2.54–2.64 Å
S ×2 at 0.3876 0.2500 0.5341; neighbours 5 Er at 2.78–2.87 Å
S ×2 at 0.7651 0.2500 0.7330; neighbours 2 Sc at 2.64 Å, 3 Er at 2.78–2.94 Å
S ×2 at 0.6893 0.2500 0.2521; neighbours 4 Er at 2.60–2.83 Å
S ×2 at 0.0160 0.2500 0.3760; neighbours 1 Sc at 2.54 Å, 3 Er at 2.65–2.89 Å
S ×2 at 0.0965 0.2500 0.9388; neighbours 3 Sc at 2.58–2.62 Å, 1 Er at 2.66 Å
S ×2 at 0.5807 0.2500 0.9005; neighbours 5 Er at 2.72–2.91 Å
Volume 214.1 Å³ per formula unit, formation energy -2.346 eV/atom

LiNiO2
Space group C2/m (No. 12), 32 atoms in the conventional cell
Cell: a = 9.831 Å, b = 5.731 Å, c = 5.776 Å, β = 125.59 °
Li ×2 at 0.5000 0.0000 0.5000; neighbours 6 O at 2.11–2.18 Å
Li ×2 at 0.5000 0.0000 0.0000; neighbours 6 O at 2.01–2.05 Å
Li ×4 at 0.7500 0.7500 0.5000; neighbours 6 O at 2.00–2.20 Å
Ni ×2 at 0.0000 0.0000 0.5000; neighbours 6 O at 2.02–2.03 Å
Ni ×4 at 0.2500 0.2500 0.0000; neighbours 6 O at 1.88–2.08 Å
Ni ×2 at 0.5000 0.5000 0.0000; neighbours 6 O at 1.89 Å
O ×4 at 0.2640 0.5000 0.7538; neighbours 3 Ni at 1.89–2.08 Å, 3 Li at 2.00–2.11 Å
O ×8 at 0.5122 0.2687 0.7787; neighbours 3 Ni at 1.89–2.03 Å, 3 Li at 2.05–2.18 Å
O ×4 at 0.2495 0.5000 0.2108; neighbours 3 Ni at 1.88–2.02 Å, 3 Li at 2.01–2.20 Å
Volume 33.1 Å³ per formula unit, formation energy -1.553 eV/atom

RbVBr3
Space group P6_3/mmc (No. 194), 10 atoms in the conventional cell
Cell: a = 7.340 Å, c = 6.259 Å
Rb ×2 at 0.6667 0.3333 0.2500; neighbours 12 Br at 3.67–3.79 Å
V ×2 at 0.0000 0.0000 0.0000; neighbours 6 Br at 2.62 Å
Br ×6 at 0.1651 0.3301 0.2500; neighbours 2 V at 2.62 Å, 4 Rb at 3.67–3.79 Å
Volume 146.0 Å³ per formula unit, formation energy -1.553 eV/atom